# Crystal structures (calculated, from a machine-learned potential, ±0.05 eV/atom)

Sr7GeN6
Space group Pbcn (No. 60), 56 atoms in the conventional cell
Cell: a = 11.492 Å, b = 6.557 Å, c = 13.781 Å
Sr ×8; neighbours 5 N at 2.51–3.13 Å
Sr ×8; neighbours 5 N at 2.53–3.07 Å
Sr ×4; neighbours 4 N at 2.61–2.72 Å
Sr ×8; neighbours 5 N at 2.48–2.89 Å
Ge ×4; neighbours 4 N at 1.90–1.92 Å
N ×8; neighbours 1 Ge at 1.90 Å, 6 Sr at 2.53–3.13 Å
N ×8; neighbours 1 Ge at 1.92 Å, 5 Sr at 2.48–2.78 Å
N ×8; neighbours 6 Sr at 2.51–2.64 Å
Volume 259.6 Å³ per formula unit, formation energy -0.709 eV/atom

Sr6Ge5N2
Space group Pmmn (No. 59), 26 atoms in the conventional cell
Cell: a = 4.006 Å, b = 17.889 Å, c = 9.049 Å
Sr ×4; neighbours 2 N at 2.73 Å, 4 Ge at 3.32–3.55 Å, 2 Sr at 4.18 Å
Sr ×4; neighbours 1 N at 2.43 Å, 6 Ge at 3.23–3.42 Å, 1 Sr at 4.60 Å
Sr ×2; neighbours 6 Ge at 3.19–3.49 Å, 10 Sr at 4.01–4.60 Å
Sr ×2; neighbours 4 N at 2.77 Å, 2 Ge at 3.60 Å, 2 Sr at 4.14 Å
Ge ×2; neighbours 2 N at 1.89 Å
Ge ×4; neighbours 2 Ge at 2.55 Å, 7 Sr at 3.19–3.60 Å
Ge ×4; neighbours 2 Ge at 2.55 Å, 7 Sr at 3.24–3.49 Å
N ×4; neighbours 1 Ge at 1.89 Å, 5 Sr at 2.43–2.77 Å
Volume 324.3 Å³ per formula unit, formation energy -0.712 eV/atom